# Distance from A to its nearest neighbours in Å of AYX2, Fm-3m (calculated)

A \ X,Al,In,Tl
Sm,3.12,3.25,3.27
Dy,3.09,3.22,3.24
Tm,3.08,,3.23


# A3Y, A = Pr, Pm, Tb, Dy and Ho, space group I4/mmm (No. 139) (±0.05 eV per atom)

- Pr3Y: a 5.120 Å, c 10.188 Å, volume per formula unit 133.6 Å³, shortest distance from A 3.61 Å, formation energy 0.13 eV per formula unit
- Pm3Y: a 5.081 Å, c 10.107 Å, volume per formula unit 130.5 Å³, shortest distance from A 3.58 Å, formation energy 0.17 eV per formula unit
- Tb3Y: a 5.010 Å, c 10.007 Å, volume per formula unit 125.6 Å³, shortest distance from A 3.54 Å, formation energy 0.17 eV per formula unit
- Dy3Y: a 4.979 Å, c 9.969 Å, volume per formula unit 123.6 Å³, shortest distance from A 3.52 Å, formation energy 0.18 eV per formula unit
- Ho3Y: a 4.969 Å, c 9.943 Å, volume per formula unit 122.8 Å³, shortest distance from A 3.51 Å, formation energy 0.19 eV per formula unit


# YQ2, Q = Mn, Tc and Re, space group P6_3/mmc (No. 194) (±1.2 kcal/mol per atom)

| compound | a (Å) | c (Å) | volume per formula unit (Å³) | formation energy (kcal/mol) |
| --- | --- | --- | --- | --- |
| YMn2 | 5.458 | 8.811 | 56.8 | -1 |
| YTc2 | 5.352 | 8.846 | 54.9 | -13 |
| YRe2 | 5.391 | 8.798 | 55.4 | -13 |


# Formation energy in eV/atom of AYX2, Fm-3m (±0.05 eV/atom)

| A \ X | Al | In | Tl |
| --- | --- | --- | --- |
| Ce |  | -0.585 | -0.543 |
| Pm |  | -0.601 | -0.554 |
| Ho | -0.469 | -0.587 |  |
| Er | -0.461 | -0.577 | -0.515 |


# G3Y, G = Pr, Nd, Pm, Sm, Eu, Dy, Ho, Er, Tm, Yb and Lu, space group P6_3/mmc (No. 194) (±0.05 eV per atom)

compound  a (Å)  c (Å)  volume per formula unit (Å³)  formation energy (eV per formula unit)
Pr3Y      7.310  5.856  135.5                         0.13
Nd3Y      7.288  5.819  133.8                         0.13
Pm3Y      7.254  5.805  132.3                         0.14
Sm3Y      7.236  5.779  131.0                         0.12
Eu3Y      7.792  6.270  164.8                         0.54
Dy3Y      7.142  5.662  125.1                         0.07
Ho3Y      7.130  5.632  124.0                         0.06
Er3Y      7.114  5.616  123.1                         0.05
Tm3Y      7.096  5.601  122.1                         0.05
Yb3Y      7.390  5.977  141.4                         0.38
Lu3Y      7.094  5.535  120.6                         0.02


# Volume per formula unit in Å³ of A3YX6, Fm-3m (±2%)

A \ X	Cl	Br	I
K	331.4		481.6
Rb	355.1	412.3	508.9
Cs	388.8	447.3	546.7